# LiRP2O7, R = Sc, Ti, V, Cr, Mn, Fe, Co and Ni, space group P2_1 (No. 4) (computed, ±3 kJ/mol per atom)

compound: LiScP2O7, LiTiP2O7, LiVP2O7, LiCrP2O7, LiMnP2O7, LiFeP2O7, LiCoP2O7, LiNiP2O7
a (Å): 4.911, 4.877, 4.790, 4.766, 4.708, 4.807, 4.791, 4.618
b (Å): 8.353, 8.182, 8.096, 7.965, 8.126, 8.048, 7.987, 7.885
c (Å): 7.030, 6.964, 6.954, 6.906, 7.017, 6.937, 6.912, 6.940
β (°): 109.7, 108.6, 109.0, 109.0, 109.5, 109.4, 108.7, 109.1
volume per formula unit (Å³): 135.7, 131.7, 127.5, 123.9, 126.5, 126.6, 125.3, 119.4
R–O distance (Å): 2.03, 1.95, 1.95, 1.94, 1.89, 1.95, 1.89, 1.85
formation energy from the elements (kJ/mol): -3168, -2930, -2782, -2717, -2624, -2563, -2375, -2297

* * *

# Polymorphs of LiP5 (±0.9 kcal/mol)

A) Pna2_1, 111.1 Å³ per formula unit, energy above the lowest 0.0 kcal/mol; a = 10.415 Å, b = 6.526 Å, c = 6.537 Å
   Li (0.921, 0.043, 0.943): 4 P at 2.51–2.92 Å
   P (0.914, 0.587, 0.576): 3 P at 2.22 Å
   P (0.907, 0.599, 0.089): 3 P at 2.22 Å
   P (0.193, 0.579, 0.833): 3 P at 2.17–2.23 Å, 1 Li at 2.60 Å
   P (0.309, 0.060, 0.833): 3 P at 2.18–2.22 Å, 1 Li at 2.92 Å
   P (0.128, 0.894, 0.816): 2 P at 2.17 Å, 2 Li at 2.51 Å
B) Pna2_1, 112.8 Å³ per formula unit, energy above the lowest 14.4 kcal/mol; a = 9.375 Å, b = 7.967 Å, c = 6.041 Å
   Li (0.865, 0.127, 0.235): 6 P at 2.53–2.86 Å
   P (0.611, 0.010, 0.145): 3 P at 2.24–2.26 Å, 1 Li at 2.61 Å
   P (0.393, 0.058, 0.283): 3 P at 2.23–2.26 Å, 1 Li at 2.54 Å
   P (0.446, 0.647, 0.064): 2 P at 2.19 Å, 2 Li at 2.53–2.67 Å
   P (0.106, 0.749, 0.292): 3 P at 2.20–2.25 Å, 1 Li at 2.86 Å
   P (0.710, 0.152, 0.599): 3 P at 2.19–2.23 Å, 1 Li at 2.64 Å

* * *

# Li3ZPO5, Z = Mn, Fe, Co and Cu, space group Pna2_1 (No. 33) (±0.03 eV per atom)

compound,a (Å),b (Å),c (Å),volume per formula unit (Å³),Z–O distance (Å),formation energy from the elements (eV per formula unit)
Li3MnPO5,5.401,15.729,4.912,104.3,1.94,-24.99
Li3FePO5,5.419,15.528,4.847,102.0,1.87,-23.83
Li3CoPO5,5.369,15.520,4.852,101.1,1.88,-23.47
Li3CuPO5,5.260,15.565,4.904,100.4,1.84,-22.23

* * *

# Li3T2P3O12, T = Cr, Mo and W, space group R-3 (No. 148) (±0.7 kcal/mol per atom)

compound: Li3Cr2P3O12, Li3Mo2P3O12, Li3W2P3O12
a (Å): 8.247, 8.460, 8.476
c (Å): 22.102, 22.905, 22.911
volume per formula unit (Å³): 217.0, 236.6, 237.6
formation energy from the elements (kcal/mol): -1188, -1095, -1040

* * *

# Crystal structures

Li4V3P8O29
Space group P1 (No. 1), 88 atoms in the conventional cell
Cell: a = 9.531 Å, b = 9.537 Å, c = 14.078 Å, α = 88.31 °, β = 85.18 °, γ = 60.54 °
Li: neighbours 3 to 4 O at 1.82–2.34 Å
V: neighbours 6 O at 1.72–2.05 Å
P: neighbours 4 O at 1.46–1.65 Å
O: neighbours 1 to 2 P at 1.46–1.65 Å, 0 to 3 Li at 1.82–2.34 Å, 0 to 1 V at 1.72–2.05 Å
Volume 555.1 Å³ per formula unit, formation energy -2459 kcal/mol

---

Li2VP5O15
Space group P2/c (No. 13), 46 atoms in the conventional cell
Cell: a = 5.169 Å, b = 11.250 Å, c = 12.634 Å, β = 111.32 °
Li ×4 at 0.9581 0.5310 0.0958
V ×2 at 0.0000 0.0000 0.5000
P ×4 at 0.5012 0.4013 0.1369
P ×4 at 0.4369 0.8431 0.9258
P ×2 at 0.0000 0.0270 0.2500
O ×4 at 0.0428 0.0423 0.6575
O ×4 at 0.3841 0.2950 0.4176
O ×4 at 0.7102 0.5027 0.6666
O ×4 at 0.2659 0.8664 0.5562
O ×4 at 0.7450 0.8854 0.6997
O ×4 at 0.6792 0.1076 0.9917
O ×4 at 0.7882 0.5711 0.9369
O ×2 at 0.5000 0.3376 0.2500
Volume 342.2 Å³ per formula unit, formation energy -1328 kcal/mol

---

Li5V3P8O29
Space group P1 (No. 1), 90 atoms in the conventional cell
Cell: a = 9.561 Å, b = 9.571 Å, c = 13.982 Å, α = 88.42 °, β = 88.58 °, γ = 60.51 °
Li: neighbours 3 to 5 O at 1.82–2.49 Å
V: neighbours 6 O at 1.73–2.04 Å
P: neighbours 4 O at 1.46–1.64 Å
O: neighbours 1 to 2 P at 1.46–1.64 Å, 0 to 2 Li at 1.82–2.49 Å, 0 to 1 V at 1.73–2.04 Å
Volume 556.6 Å³ per formula unit, formation energy -2569 kcal/mol

---

Li6V3WP6O24
Space group P1 (No. 1), 40 atoms in the conventional cell
Cell: a = 8.420 Å, b = 8.452 Å, c = 8.570 Å, α = 90.15 °, β = 119.22 °, γ = 118.57 °
Li ×1 at 0.8673 0.8045 0.0435
Li ×1 at 0.4985 0.2625 0.3723
Li ×1 at 0.1191 0.6980 0.6749
Li ×1 at 0.4948 0.7322 0.6000
Li ×1 at 0.1328 0.1939 0.9309
Li ×1 at 0.8806 0.3032 0.3053
V ×1 at 0.2834 0.8659 0.1268
V ×1 at 0.7124 0.6435 0.3540
V ×1 at 0.2887 0.3552 0.6258
P ×1 at 0.2227 0.9548 0.4610
P ×1 at 0.7876 0.5570 0.7508
P ×1 at 0.5121 0.2580 0.0459
P ×1 at 0.4813 0.7354 0.9346
P ×1 at 0.2192 0.4553 0.2320
P ×1 at 0.7763 0.0421 0.5079
W ×1 at 0.7119 0.1330 0.8458
O ×1 at 0.7021 0.8344 0.4773
O ×1 at 0.6137 0.6936 0.1054
O ×1 at 0.1496 0.8884 0.2575
O ×1 at 0.4212 0.4523 0.2894
O ×1 at 0.0334 0.8271 0.4800
O ×1 at 0.4082 0.9304 0.5982
O ×1 at 0.9734 0.7471 0.9039
O ×1 at 0.8100 0.5482 0.5831
O ×1 at 0.6924 0.4259 0.2286
O ×1 at 0.3620 0.8157 0.9557
O ×1 at 0.6557 0.8758 0.8984
O ×1 at 0.2355 0.6276 0.1748
O ×1 at 0.7829 0.3934 0.8211
O ×1 at 0.3356 0.1146 0.0773
O ×1 at 0.6353 0.1805 0.0289
O ×1 at 0.2993 0.5667 0.7526
O ×1 at 0.1915 0.4550 0.3973
O ×1 at 0.0319 0.2685 0.0724
O ×1 at 0.5862 0.0578 0.3681
O ×1 at 0.9654 0.1673 0.4872
O ×1 at 0.5791 0.5502 0.6909
O ×1 at 0.8569 0.1197 0.7124
O ×1 at 0.3832 0.3007 0.8732
O ×1 at 0.3067 0.1648 0.5059
Volume 444.8 Å³ per formula unit, formation energy -2333 kcal/mol

---

LiWP2O8
Space group P2_1/c (No. 14), 48 atoms in the conventional cell
Cell: a = 4.977 Å, b = 12.728 Å, c = 11.300 Å, β = 112.13 °
Li ×4 at 0.9931 0.8960 0.9658
P ×4 at 0.6968 0.0935 0.3935
P ×4 at 0.5551 0.7694 0.2719
W ×4 at 0.0725 0.5581 0.7821
O ×4 at 0.7018 0.8624 0.2364
O ×4 at 0.7087 0.3084 0.2025
O ×4 at 0.5588 0.5206 0.1360
O ×4 at 0.7393 0.6963 0.3698
O ×4 at 0.1328 0.9289 0.6907
O ×4 at 0.0222 0.5319 0.6241
O ×4 at 0.8844 0.0933 0.5333
O ×4 at 0.4153 0.7104 0.1360
Volume 165.8 Å³ per formula unit, formation energy -654 kcal/mol

---

LiW2PO8
Space group P2_1/m (No. 11), 24 atoms in the conventional cell
Cell: a = 6.564 Å, b = 5.318 Å, c = 9.061 Å, β = 99.10 °
Li ×2 at 0.7918 0.7500 0.8782
P ×2 at 0.7288 0.2500 0.1201
W ×2 at 0.5516 0.2500 0.7495
W ×2 at 0.8550 0.7500 0.5830
O ×2 at 0.6425 0.7500 0.4174
O ×4 at 0.6116 0.0135 0.1511
O ×2 at 0.7548 0.2500 0.9540
O ×4 at 0.7052 0.5040 0.6874
O ×2 at 0.9482 0.2500 0.2078
O ×2 at 0.0000 0.5000 0.5000
Volume 156.2 Å³ per formula unit, formation energy -629 kcal/mol

---

Li6W3P8O29
Space group P1 (No. 1), 92 atoms in the conventional cell
Cell: a = 9.715 Å, b = 9.754 Å, c = 13.860 Å, α = 87.91 °, β = 87.92 °, γ = 60.42 °
Li: neighbours 4 to 5 O at 1.80–2.42 Å
P: neighbours 4 O at 1.47–1.61 Å
W: neighbours 6 O at 1.95–2.10 Å
O: neighbours 1 to 2 P at 1.47–1.61 Å, 0 to 3 Li at 1.80–2.42 Å, 0 to 1 W at 1.95–2.10 Å
Volume 570.6 Å³ per formula unit, formation energy -2538 kcal/mol

---

LiWP4O12
Space group C2/c (No. 15), 72 atoms in the conventional cell
Cell: a = 11.801 Å, b = 8.313 Å, c = 10.118 Å, β = 118.99 °
Li ×4 at 0.0000 0.9744 0.2500
P ×8 at 0.8094 0.4949 0.8042
P ×8 at 0.0132 0.7365 0.9776
W ×4 at 0.2500 0.7500 0.5000
O ×8 at 0.7692 0.4315 0.6518
O ×8 at 0.9501 0.7511 0.0759
O ×8 at 0.9343 0.6007 0.8523
O ×8 at 0.0341 0.8767 0.9065
O ×8 at 0.2084 0.9111 0.3205
O ×8 at 0.1477 0.6460 0.0751
Volume 217.1 Å³ per formula unit, formation energy -953 kcal/mol

* * *

# LiXPO4, X = Mn, Fe, Co, Ni, Cu and Zn, space group Cc (No. 9) (±0.03 eV per atom)

LiMnPO4: a 17.468 Å; b 9.905 Å; c 16.477 Å; β 99.1 °; volume per formula unit 88.0 Å³; X–O distance 2.02 Å; energy of formation -17.91 eV per formula unit. LiFePO4: a 17.280 Å; b 9.790 Å; c 16.407 Å; β 98.5 °; volume per formula unit 85.8 Å³; X–O distance 1.97 Å; energy of formation -16.43 eV per formula unit. LiCoPO4: a 17.234 Å; b 9.751 Å; c 16.151 Å; β 99.0 °; volume per formula unit 83.8 Å³; X–O distance 1.94 Å; energy of formation -16.16 eV per formula unit. LiNiPO4: a 16.891 Å; b 9.746 Å; c 16.119 Å; β 100.9 °; volume per formula unit 81.4 Å³; X–O distance 1.91 Å; energy of formation -15.63 eV per formula unit. LiCuPO4: a 16.748 Å; b 9.663 Å; c 16.316 Å; β 100.6 °; volume per formula unit 81.1 Å³; X–O distance 1.89 Å; energy of formation -14.75 eV per formula unit. LiZnPO4: a 17.194 Å; b 9.709 Å; c 16.094 Å; β 98.9 °; volume per formula unit 83.0 Å³; X–O distance 1.92 Å; energy of formation -17.41 eV per formula unit.

* * *

# LiTP4O12, T = Ti, V, Cr, Fe and Co, space group Pbcn (No. 60) (±0.03 eV/atom)

LiTiP4O12: a 12.659 Å; b 8.223 Å; c 9.327 Å; volume per formula unit 242.7 Å³; T–O distance 1.99 Å; formation energy from the elements -2.604 eV/atom. LiVP4O12: a 12.567 Å; b 8.235 Å; c 9.181 Å; volume per formula unit 237.5 Å³; T–O distance 1.97 Å; formation energy from the elements -2.518 eV/atom. LiCrP4O12: a 12.537 Å; b 8.192 Å; c 9.040 Å; volume per formula unit 232.1 Å³; T–O distance 1.95 Å; formation energy from the elements -2.486 eV/atom. LiFeP4O12: a 12.567 Å; b 8.225 Å; c 9.168 Å; volume per formula unit 236.9 Å³; T–O distance 1.97 Å; formation energy from the elements -2.393 eV/atom. LiCoP4O12: a 12.537 Å; b 8.229 Å; c 9.109 Å; volume per formula unit 234.9 Å³; T–O distance 1.94 Å; formation energy from the elements -2.285 eV/atom.

* * *

# LiAPO4, A = V, Mn, Fe and Ni, space group Fdd2 (No. 43)

compound  a (Å)  b (Å)   c (Å)  energy of formation (eV/atom)
LiVPO4    5.540  11.312  9.225  -2.474
LiMnPO4   5.680  11.196  9.273  -2.542
LiFePO4   5.586  11.145  9.164  -2.323
LiNiPO4   5.516  10.947  9.140  -2.222